Reactions of CdSe with selenides of group 13 (computed, from a machine-learned potential, ±5 kcal/mol)

| element | reaction | reaction energy per formula unit formed (kcal/mol) | change in volume (%) |
| --- | --- | --- | --- |
| Al | Al2Se3 + CdSe = CdAl2Se4 | -6 | -1.2 |
| Ga | Ga2Se3 + CdSe = CdGa2Se4 | -5 | -0.8 |
| In | In2Se3 + CdSe = CdIn2Se4 | -5 | -0.8 |

* * *

Reactions of CdSe with selenides of the lanthanides

| element | reaction | energy per formula unit of product (kcal/mol) |
| --- | --- | --- |
| Dy | Dy2Se3 + CdSe = CdDy2Se4 | 2 |
| Ho | Ho2Se3 + CdSe = CdHo2Se4 | −1 |
| Er | Er2Se3 + CdSe = CdEr2Se4 | 3 |
| Tm | Tm2Se3 + CdSe = CdTm2Se4 | −2 |
| Yb | Yb2Se3 + CdSe = CdYb2Se4 | −1 |
| Lu | Lu2Se3 + CdSe = CdLu2Se4 | −1 |

* * *

Reactions of CdO with oxides of the pnictogens (±14 kJ/mol)

- P: reaction P2O5 + CdO ⟶ CdP2O6, energy per formula unit of product -218 kJ/mol, change in volume 8.3 %
- As: reaction As2O5 + CdO ⟶ CdAs2O6, energy per formula unit of product -178 kJ/mol, change in volume -10.7 %
- Sb: reaction Sb2O5 + CdO ⟶ CdSb2O6, energy per formula unit of product -150 kJ/mol, change in volume 8.6 %

* * *

Reactions of CdO with oxides of group 5 (±3 kcal/mol)

element: V, Nb, Ta
reaction: V2O5 + CdO = CdV2O6, Nb2O5 + CdO = CdNb2O6, Ta2O5 + CdO = CdTa2O6
reaction energy per formula unit formed (kcal/mol): -17, -17, -15